Relaxed crystal structures (computed, machine-learned potential, ±0.05 eV per atom)

### CaSb2O4
Space group P1 (No. 1), 42 atoms in the conventional cell
Cell: a = 6.503 Å, b = 6.611 Å, c = 18.181 Å, α = 88.64 °, β = 88.18 °, γ = 66.56 °
Ca ×1 at 0.7655 0.6856 0.0500; neighbours 8 O at 2.32–3.06 Å
Ca ×1 at 0.3015 0.3147 0.3531; neighbours 6 O at 2.34–2.57 Å
Ca ×1 at 0.0194 0.0105 0.3336; neighbours 6 O at 2.30–2.60 Å
Ca ×1 at 0.0112 0.0813 0.7141; neighbours 5 O at 2.29–2.44 Å
Ca ×1 at 0.3680 0.3254 0.0142; neighbours 6 O at 2.26–2.73 Å
Ca ×1 at 0.2979 0.2955 0.5897; neighbours 6 O at 2.22–3.11 Å
Sb ×1 at 0.7028 0.1744 0.1598; neighbours 3 O at 1.94–2.03 Å
Sb ×1 at 0.1860 0.2094 0.1909; neighbours 4 O at 1.93–2.22 Å
Sb ×1 at 0.3081 0.8367 0.5083; neighbours 3 O at 1.99–2.05 Å
Sb ×1 at 0.2324 0.7001 0.1411; neighbours 3 O at 1.95–2.07 Å
Sb ×1 at 0.8374 0.8034 0.4688; neighbours 4 O at 1.97–2.31 Å
Sb ×1 at 0.6273 0.6483 0.6585; neighbours 4 O at 1.98–2.29 Å
Sb ×1 at 0.6669 0.7870 0.3033; neighbours 3 O at 1.95–2.06 Å
Sb ×1 at 0.9572 0.4559 0.8897; neighbours 3 O at 1.95–1.97 Å
Sb ×1 at 0.8396 0.3008 0.5110; neighbours 4 O at 1.95–2.42 Å
Sb ×1 at 0.3455 0.4751 0.7699; neighbours 3 O at 1.93–2.01 Å
Sb ×1 at 0.6224 0.9604 0.8526; neighbours 3 O at 1.89–2.00 Å
Sb ×1 at 0.0542 0.9533 0.9592; neighbours 4 O at 1.95–2.17 Å
O ×1 at 0.0927 0.4929 0.1173; neighbours 2 Sb at 1.98–2.17 Å, 2 Ca at 2.36–2.50 Å
O ×1 at 0.4154 0.3302 0.2193; neighbours 2 Sb at 2.03 Å, 1 Ca at 2.53 Å
O ×1 at 0.4786 0.5653 0.0704; neighbours 1 Sb at 1.95 Å, 2 Ca at 2.26–2.32 Å
O ×1 at 0.5476 0.0480 0.0978; neighbours 1 Sb at 1.94 Å, 2 Ca at 2.30–2.41 Å
O ×1 at 0.6680 0.0250 0.3692; neighbours 2 Sb at 2.00–2.31 Å, 2 Ca at 2.32–2.41 Å
O ×1 at 0.0050 0.3370 0.2774; neighbours 1 Sb at 1.93 Å, 2 Ca at 2.34–2.36 Å
O ×1 at 0.0296 0.1191 0.5887; neighbours 1 Sb at 1.95 Å, 2 Ca at 2.29–2.45 Å
O ×1 at 0.8281 0.9179 0.2287; neighbours 2 Sb at 1.99–2.06 Å, 1 Ca at 2.52 Å
O ×1 at 0.0149 0.9004 0.0638; neighbours 2 Sb at 1.95–2.07 Å, 1 Ca at 2.57 Å
O ×1 at 0.1941 0.1091 0.4467; neighbours 2 Sb at 1.99–2.42 Å, 3 Ca at 2.41–3.11 Å
O ×1 at 0.0614 0.6693 0.3896; neighbours 1 Sb at 1.97 Å, 2 Ca at 2.34–2.37 Å
O ×1 at 0.3572 0.9687 0.2793; neighbours 2 Sb at 1.95–2.22 Å, 2 Ca at 2.30–2.57 Å
O ×1 at 0.3167 0.7317 0.7033; neighbours 2 Sb at 2.01 Å, 1 Ca at 2.38 Å
O ×1 at 0.4873 0.9101 0.5820; neighbours 2 Sb at 1.99–2.11 Å, 1 Ca at 2.35 Å
O ×1 at 0.5770 0.4533 0.5868; neighbours 2 Sb at 1.98–2.09 Å, 1 Ca at 2.43 Å
O ×1 at 0.6539 0.6829 0.9067; neighbours 2 Sb at 1.97–2.00 Å, 1 Ca at 2.73 Å
O ×1 at 0.5975 0.6993 0.4462; neighbours 2 Sb at 2.00–2.05 Å
O ×1 at 0.9045 0.8587 0.8027; neighbours 1 Sb at 1.89 Å, 1 Ca at 2.42 Å
O ×1 at 0.6603 0.3599 0.7363; neighbours 2 Sb at 1.96–2.29 Å, 1 Ca at 2.32 Å
O ×1 at 0.9668 0.5187 0.5323; neighbours 2 Sb at 1.98–2.07 Å, 1 Ca at 2.33 Å
O ×1 at 0.0809 0.6171 0.9510; neighbours 2 Sb at 1.95–2.17 Å, 2 Ca at 2.39–2.59 Å
O ×1 at 0.9750 0.2917 0.9829; neighbours 2 Sb at 1.97–2.14 Å, 2 Ca at 2.71–2.73 Å
O ×1 at 0.2259 0.3121 0.7103; neighbours 1 Sb at 1.93 Å, 2 Ca at 2.22–2.44 Å
O ×1 at 0.7181 0.0635 0.9422; neighbours 2 Sb at 1.99–2.04 Å, 2 Ca at 2.58–3.06 Å
Volume 119.5 Å³ per formula unit, formation energy -13.67 eV per formula unit

### V5O7
Space group Cmcm (No. 63), 48 atoms in the conventional cell
Cell: a = 2.928 Å, b = 9.891 Å, c = 18.351 Å
V ×8 at 0.5000 0.2675 0.0763; neighbours 6 O at 1.86–2.10 Å
V ×4 at 0.0000 0.5000 0.0000; neighbours 6 O at 2.12 Å
V ×8 at 0.5000 0.4766 0.6584; neighbours 6 O at 1.76–2.67 Å
O ×8 at 0.0000 0.1454 0.4717; neighbours 6 V at 2.09–2.67 Å
O ×8 at 0.5000 0.1521 0.3435; neighbours 3 V at 1.86–1.94 Å
O ×8 at 0.0000 0.4049 0.3961; neighbours 5 V at 2.06–2.13 Å
O ×4 at 0.5000 0.4724 0.2500; neighbours 2 V at 1.76 Å
Volume 132.9 Å³ per formula unit, formation energy -27.60 eV per formula unit

### Sr4LaMn5O13
Space group P4/m (No. 83), 23 atoms in the conventional cell
Cell: a = 8.622 Å, c = 3.811 Å
Sr ×4 at 0.1194 0.2774 0.5000; neighbours 10 O at 2.54–2.84 Å
La ×1 at 0.5000 0.5000 0.5000; neighbours 12 O at 2.71–2.87 Å
Mn ×4 at 0.1908 0.5934 0.0000; neighbours 5 O at 1.88–2.04 Å
Mn ×1 at 0.0000 0.0000 0.0000; neighbours 6 O at 1.91–2.04 Å
O ×4 at 0.4019 0.7006 0.0000; neighbours 2 Mn at 1.90–2.04 Å, 2 Sr at 2.68 Å, 2 La at 2.71 Å
O ×4 at 0.1765 0.5767 0.5000; neighbours 2 Mn at 1.91 Å, 3 Sr at 2.63–2.84 Å, 1 La at 2.87 Å
O ×4 at 0.0690 0.7737 0.0000; neighbours 2 Mn at 1.88–2.04 Å, 4 Sr at 2.54–2.78 Å
O ×1 at 0.0000 0.0000 0.5000; neighbours 2 Mn at 1.91 Å, 4 Sr at 2.60 Å
Volume 283.3 Å³ per formula unit, formation energy -62.00 eV per formula unit

### KMg14Zn
Space group P-6m2 (No. 187), 16 atoms in the conventional cell
Cell: a = 6.477 Å, c = 10.463 Å
K ×1 at 0.0000 0.0000 0.5000; neighbours 12 Mg at 3.24–3.38 Å
Mg ×3 at 0.9908 0.4954 0.0000; neighbours 10 Mg at 3.07–3.33 Å, 2 Zn at 3.24 Å
Mg ×3 at 0.0095 0.5047 0.5000; neighbours 10 Mg at 3.15–3.36 Å, 2 K at 3.24 Å
Mg ×6 at 0.1670 0.8330 0.2312; neighbours 1 Zn at 3.06 Å, 10 Mg at 3.07–3.36 Å, 1 K at 3.38 Å
Mg ×2 at 0.6667 0.3333 0.2574; neighbours 12 Mg at 3.18–3.25 Å
Zn ×1 at 0.0000 0.0000 0.0000; neighbours 12 Mg at 3.06–3.24 Å
Volume 380.2 Å³ per formula unit, formation energy 1.70 eV per formula unit